## Relaxed crystal structure (calculated, ±0.7 kcal/mol per atom)

Fe3O5F
Space group P1 (No. 1), 18 atoms in the conventional cell
Cell: a = 4.570 Å, b = 5.410 Å, c = 7.364 Å, α = 83.98 °, β = 88.32 °, γ = 87.47 °
Fe ×1; neighbours 5 O at 1.84–1.91 Å, 1 F at 2.09 Å
Fe ×1; neighbours 6 O at 1.83–2.18 Å
Fe ×1; neighbours 5 O at 1.94–1.96 Å, 1 F at 2.12 Å
Fe ×1; neighbours 5 O at 1.84–1.96 Å, 1 F at 2.03 Å
Fe ×1; neighbours 4 O at 1.91–1.94 Å, 2 F at 2.04–2.07 Å
Fe ×1; neighbours 5 O at 1.81–1.97 Å, 1 F at 2.03 Å
O ×1; neighbours 3 Fe at 1.84–1.94 Å
O ×1; neighbours 3 Fe at 1.84–1.91 Å
O ×1; neighbours 3 Fe at 1.81–2.06 Å
O ×1; neighbours 3 Fe at 1.85–1.95 Å
O ×1; neighbours 3 Fe at 1.87–1.96 Å
O ×1; neighbours 3 Fe at 1.84–1.94 Å
O ×1; neighbours 3 Fe at 1.86–1.94 Å
O ×1; neighbours 3 Fe at 1.83–1.96 Å
O ×1; neighbours 3 Fe at 1.86–1.97 Å
O ×1; neighbours 3 Fe at 1.85–2.18 Å
F ×1; neighbours 3 Fe at 2.03–2.12 Å
F ×1; neighbours 3 Fe at 2.03–2.09 Å
Volume 90.4 Å³ per formula unit, formation energy -315 kcal/mol